Relaxed crystal structures (computed, ±5 kJ/mol per atom)

Be3Co
Space group P6_3/mmc (No. 194), 8 atoms in the conventional cell
Cell: a = 4.577 Å, c = 3.661 Å
Be ×6 at 0.1668 0.3335 0.2500; neighbours 4 Co at 2.26–2.29 Å, 8 Be at 2.26–2.29 Å
Co ×2 at 0.3333 0.6667 0.7500; neighbours 12 Be at 2.26–2.29 Å, 6 Co at 3.21 Å
Volume 33.2 Å³ per formula unit, formation energy -84 kJ/mol

Be12Co
Space group I4/mmm (No. 139), 26 atoms in the conventional cell
Cell: a = 7.160 Å, c = 4.104 Å
Be ×8 at 0.7500 0.7500 0.2500; neighbours 10 Be at 2.05–2.17 Å, 2 Co at 2.73 Å
Be ×8 at 0.0000 0.3448 0.0000; neighbours 9 Be at 2.17–2.33 Å, 1 Co at 2.47 Å
Be ×8 at 0.0000 0.7860 0.5000; neighbours 10 Be at 2.08–2.33 Å, 2 Co at 2.56 Å
Co ×2 at 0.0000 0.0000 0.0000; neighbours 20 Be at 2.47–2.73 Å
Volume 105.2 Å³ per formula unit, formation energy -36 kJ/mol

Be2Co
Space group Fmmm (No. 69), 12 atoms in the conventional cell
Cell: a = 2.805 Å, b = 3.701 Å, c = 10.528 Å
Be ×8 at 0.0000 0.0000 0.3336; neighbours 4 Co at 2.24–2.55 Å, 6 Be at 2.25–2.32 Å
Co ×4 at 0.0000 0.0000 0.0000; neighbours 8 Be at 2.24–2.55 Å, 6 Co at 2.32–2.80 Å
Volume 27.3 Å³ per formula unit, formation energy -1 kJ/mol

Be3Co
Space group I4/mmm (No. 139), 8 atoms in the conventional cell
Cell: a = 3.087 Å, c = 6.970 Å
Be ×4 at 0.0000 0.5000 0.2500; neighbours 8 Be at 2.18–2.33 Å, 4 Co at 2.33 Å
Be ×2 at 0.5000 0.5000 0.0000; neighbours 4 Co at 2.18 Å, 8 Be at 2.33 Å
Co ×2 at 0.5000 0.5000 0.5000; neighbours 12 Be at 2.18–2.33 Å, 4 Co at 3.09 Å
Volume 33.2 Å³ per formula unit, formation energy -86 kJ/mol

Be5Co
Space group F-43m (No. 216), 24 atoms in the conventional cell
Cell: a = 5.791 Å
Be ×4 at 0.7500 0.2500 0.2500; neighbours 4 Co at 2.51 Å
Be ×16 at 0.3745 0.3745 0.3745; neighbours 6 Be at 2.04–2.06 Å, 3 Co at 2.40 Å
Co ×4 at 0.0000 0.5000 0.5000; neighbours 16 Be at 2.40–2.51 Å
Volume 48.6 Å³ per formula unit, formation energy -100 kJ/mol

Be2CoCu
Space group P4/mmm (No. 123), 4 atoms in the conventional cell
Cell: a = 2.657 Å, c = 5.196 Å
Be ×2 at 0.5000 0.5000 0.7762; neighbours 4 Co at 2.21 Å, 1 Be at 2.33 Å, 4 Cu at 2.36 Å
Co ×1 at 0.0000 0.0000 0.0000; neighbours 8 Be at 2.21 Å, 2 Cu at 2.60 Å, 4 Co at 2.66 Å
Cu ×1 at 0.0000 0.0000 0.5000; neighbours 8 Be at 2.36 Å, 2 Co at 2.60 Å, 4 Cu at 2.66 Å
Volume 36.7 Å³ per formula unit, formation energy -86 kJ/mol

Be2CoH6N2F8
Space group P1 (No. 1), 38 atoms in the conventional cell
Cell: a = 6.922 Å, b = 7.437 Å, c = 9.555 Å, α = 90.00 °, β = 89.99 °, γ = 80.93 °
Be ×1 at 0.0066 0.2932 0.3201; neighbours 3 F at 1.44–1.50 Å
Be ×1 at 0.2498 0.3581 0.5613; neighbours 4 F at 1.44–1.71 Å
Be ×1 at 0.4931 0.7070 0.8204; neighbours 3 F at 1.44–1.50 Å
Be ×1 at 0.2498 0.6421 0.0617; neighbours 4 F at 1.44–1.71 Å
Co ×1 at 0.6506 0.5173 0.5069; neighbours 5 H at 1.48–1.67 Å, 3 F at 1.98–2.36 Å
Co ×1 at 0.8492 0.4827 0.0068; neighbours 5 H at 1.48–1.67 Å, 3 F at 1.98–2.36 Å
H ×1 at 0.7801 0.6526 0.4784; neighbours 1 Co at 1.48 Å
H ×1 at 0.2784 0.6462 0.6234; neighbours 1 F at 0.98 Å
H ×1 at 0.7200 0.3472 0.9778; neighbours 1 Co at 1.48 Å
H ×1 at 0.2215 0.3538 0.1234; neighbours 1 F at 0.98 Å
H ×1 at 0.6712 0.4927 0.1201; neighbours 1 Co at 1.63 Å
H ×1 at 0.0056 0.4115 0.8795; neighbours 1 Co at 1.66 Å
H ×1 at 0.8286 0.5066 0.6205; neighbours 1 Co at 1.63 Å
H ×1 at 0.4945 0.5890 0.3797; neighbours 1 Co at 1.66 Å
H ×1 at 0.5734 0.6587 0.3832; neighbours 1 Co at 1.62 Å
H ×1 at 0.7844 0.4156 0.6385; neighbours 1 Co at 1.67 Å
H ×1 at 0.9267 0.3416 0.8829; neighbours 1 Co at 1.62 Å
H ×1 at 0.7151 0.5837 0.1384; neighbours 1 Co at 1.67 Å
N ×1 at 0.9323 0.9367 0.6920; neighbours 1 F at 1.32 Å
N ×1 at 0.1014 0.9881 0.3574; neighbours 1 F at 1.30 Å
N ×1 at 0.5711 0.0624 0.1889; neighbours 1 F at 1.32 Å
N ×1 at 0.3985 0.0120 0.8569; neighbours 1 F at 1.30 Å
F ×1 at 0.6895 0.9318 0.2531; neighbours 1 N at 1.32 Å
F ×1 at 0.2485 0.0753 0.9344; neighbours 1 N at 1.30 Å
F ×1 at 0.8102 0.0680 0.7523; neighbours 1 N at 1.32 Å
F ×1 at 0.2517 0.9251 0.4347; neighbours 1 N at 1.30 Å
F ×1 at 0.8081 0.3143 0.3714; neighbours 1 Be at 1.44 Å, 1 Co at 2.15 Å
F ×1 at 0.1721 0.5858 0.5886; neighbours 1 H at 0.98 Å, 1 Be at 1.71 Å
F ×1 at 0.6916 0.6860 0.8717; neighbours 1 Be at 1.44 Å, 1 Co at 2.15 Å
F ×1 at 0.3277 0.4144 0.0888; neighbours 1 H at 0.98 Å, 1 Be at 1.71 Å
F ×1 at 0.3271 0.6593 0.9061; neighbours 2 Be at 1.50–1.59 Å
F ×1 at 0.0299 0.6530 0.0581; neighbours 1 Be at 1.51 Å, 1 Co at 1.98 Å
F ×1 at 0.1726 0.3411 0.4057; neighbours 2 Be at 1.50–1.59 Å
F ×1 at 0.4697 0.3470 0.5578; neighbours 1 Be at 1.51 Å, 1 Co at 1.98 Å
F ×1 at 0.0483 0.2951 0.1665; neighbours 1 Be at 1.50 Å, 1 Co at 2.36 Å
F ×1 at 0.1547 0.2577 0.6628; neighbours 1 Be at 1.44 Å
F ×1 at 0.4515 0.7046 0.6667; neighbours 1 Be at 1.50 Å, 1 Co at 2.36 Å
F ×1 at 0.3447 0.7426 0.1632; neighbours 1 Be at 1.44 Å
Volume 242.9 Å³ per formula unit, formation energy -1956 kJ/mol

Be2CoH6N2F8
Space group P2_1/c (No. 14), 38 atoms in the conventional cell
Cell: a = 5.210 Å, b = 9.552 Å, c = 8.344 Å, β = 120.90 °
Be ×4 at 0.2190 0.8115 0.9030; neighbours 3 F at 1.47–1.55 Å
Co ×2 at 0.0000 0.0000 0.5000; neighbours 4 H at 1.94–2.05 Å, 4 F at 1.97–2.02 Å
H ×4 at 0.4073 0.0525 0.5783; neighbours 1 Co at 1.94 Å
H ×4 at 0.5640 0.5565 0.8235; neighbours 1 Co at 2.05 Å
H ×4 at 0.8186 0.6381 0.5531; neighbours 1 N at 1.03 Å
N ×4 at 0.3911 0.1715 0.0485; neighbours 1 H at 1.03 Å, 1 F at 1.34 Å
F ×4 at 0.1271 0.6562 0.8926; neighbours 1 Be at 1.55 Å, 1 Co at 2.02 Å
F ×4 at 0.0547 0.8781 0.7056; neighbours 1 Be at 1.55 Å, 1 Co at 1.97 Å
F ×4 at 0.2266 0.6072 0.5545; neighbours 1 Be at 1.47 Å
F ×4 at 0.6320 0.8184 0.7990; neighbours 1 N at 1.34 Å
Volume 178.1 Å³ per formula unit, formation energy -2386 kJ/mol

Relaxed crystal structures (±0.05 eV per atom)

Be2CoH20N2O6F8
Space group P2_1/c (No. 14), 78 atoms in the conventional cell
Cell: a = 6.014 Å, b = 12.575 Å, c = 9.239 Å, β = 107.29 °
Be ×4 at 0.7456 0.3559 0.6003
Co ×2 at 0.5000 0.5000 0.0000
H ×4 at 0.8392 0.3556 0.0364
H ×4 at 0.8505 0.4392 0.9129
H ×4 at 0.5305 0.6812 0.8579
H ×4 at 0.4514 0.5965 0.7299
H ×4 at 0.6104 0.6322 0.2441
H ×4 at 0.8396 0.5966 0.2092
H ×4 at 0.8523 0.9337 0.1761
H ×4 at 0.0215 0.8720 0.0901
H ×4 at 0.9246 0.8063 0.2166
H ×4 at 0.7381 0.8398 0.0461
N ×4 at 0.1175 0.1379 0.8682
O ×4 at 0.5471 0.6066 0.8349
O ×4 at 0.6750 0.6121 0.1631
O ×4 at 0.8110 0.4302 0.0070
F ×4 at 0.8667 0.0670 0.2316
F ×4 at 0.2854 0.5870 0.5517
F ×4 at 0.0867 0.7390 0.3884
F ×4 at 0.5083 0.3175 0.6166
Volume 333.6 Å³ per formula unit, formation energy -60.63 eV per formula unit

K2Be3Co2F12
Space group P2_13 (No. 198), 76 atoms in the conventional cell
Cell: a = 9.918 Å
K ×4 at 0.0472 0.0472 0.0472
K ×4 at 0.8117 0.8117 0.8117
Be ×12 at 0.0199 0.2141 0.3766
Co ×4 at 0.3337 0.3337 0.3337
Co ×4 at 0.5975 0.5975 0.5975
F ×12 at 0.0066 0.0686 0.3246
F ×12 at 0.2626 0.4942 0.4369
F ×12 at 0.0443 0.8109 0.2274
F ×12 at 0.1667 0.2471 0.4085
Volume 243.9 Å³ per formula unit, formation energy -58.98 eV per formula unit